Crystal structure (calculated, ±0.05 eV per atom)

NaMg
Space group Pmma (No. 51), 4 atoms in the conventional cell
Cell: a = 5.512 Å, b = 3.278 Å, c = 6.268 Å
Na ×2 at 0.2500 0.0000 0.6511; neighbours 4 Na at 3.28–3.34 Å, 8 Mg at 3.43–3.64 Å
Mg ×2 at 0.7500 0.5000 0.8676; neighbours 4 Mg at 3.22–3.28 Å, 8 Na at 3.43–3.64 Å
Volume 56.6 Å³ per formula unit, formation energy 0.21 eV per formula unit

Crystal structure (±5 kJ/mol per atom)

### CdPb3
Space group I4/mmm (No. 139), 8 atoms in the conventional cell
Cell: a = 4.806 Å, c = 9.667 Å
Cd ×2 at 0.5000 0.5000 0.5000
Pb ×4 at 0.0000 0.5000 0.2500
Pb ×2 at 0.5000 0.5000 0.0000
Volume 111.6 Å³ per formula unit, formation energy 22 kJ/mol
Same arrangement of atoms: SmHo3, RbSr3, Ba3Ac, SrEu3